Crystal structures (computed, from a machine-learned potential, ±0.7 kcal/mol per atom)

Li3Al2FeO6
Space group P2_1/c (No. 14), 48 atoms in the conventional cell
Cell: a = 5.783 Å, b = 10.049 Å, c = 9.793 Å, β = 125.57 °
Li ×4; neighbours 5 O at 1.91–2.12 Å
Li ×4; neighbours 5 O at 1.87–2.11 Å
Li ×4; neighbours 5 O at 1.91–2.21 Å
Al ×4; neighbours 5 O at 1.72–2.00 Å
Al ×4; neighbours 5 O at 1.78–1.91 Å
Fe ×4; neighbours 5 O at 1.86–2.02 Å
O ×4; neighbours 2 Al at 1.80–2.00 Å, 2 Li at 2.02–2.09 Å, 1 Fe at 2.02 Å
O ×4; neighbours 2 Al at 1.82–1.90 Å, 1 Fe at 1.94 Å, 2 Li at 2.10–2.15 Å
O ×4; neighbours 1 Al at 1.72 Å, 4 Li at 1.87–1.92 Å
O ×4; neighbours 1 Al at 1.78 Å, 1 Fe at 1.86 Å, 3 Li at 2.02–2.12 Å
O ×4; neighbours 2 Al at 1.80–1.97 Å, 2 Li at 2.00–2.21 Å, 1 Fe at 2.02 Å
O ×4; neighbours 2 Al at 1.83–1.91 Å, 1 Fe at 1.95 Å, 2 Li at 2.08–2.11 Å
Volume 115.7 Å³ per formula unit, formation energy −734 kcal/mol

---

Li2AlFeO4
Space group P2_1/c (No. 14), 32 atoms in the conventional cell
Cell: a = 5.233 Å, b = 5.857 Å, c = 10.685 Å, β = 107.84 °
Li ×4; neighbours 5 O at 1.98–2.08 Å
Li ×4; neighbours 5 O at 1.99–2.07 Å
Al ×4; neighbours 5 O at 1.78–1.99 Å
Fe ×4; neighbours 5 O at 1.88–2.06 Å
O ×4; neighbours 1 Al at 1.78 Å, 1 Fe at 1.96 Å, 3 Li at 1.98–2.01 Å
O ×4; neighbours 2 Al at 1.82–1.91 Å, 2 Li at 2.06 Å, 1 Fe at 2.06 Å
O ×4; neighbours 1 Al at 1.78 Å, 1 Fe at 1.88 Å, 3 Li at 1.99–2.07 Å
O ×4; neighbours 2 Fe at 1.92 Å, 1 Al at 1.99 Å, 2 Li at 2.04–2.08 Å
Volume 77.9 Å³ per formula unit, formation energy −460 kcal/mol

---

Li2AlFeO4
Space group Pna2_1 (No. 33), 32 atoms in the conventional cell
Cell: a = 10.771 Å, b = 4.989 Å, c = 6.330 Å
Li ×4; neighbours 4 O at 1.93–2.09 Å
Li ×4; neighbours 4 O at 1.98–1.99 Å
Al ×4; neighbours 4 O at 1.76 Å
Fe ×4; neighbours 4 O at 1.87–1.89 Å
O ×4; neighbours 1 Al at 1.76 Å, 1 Fe at 1.87 Å, 2 Li at 1.98–2.09 Å
O ×4; neighbours 1 Al at 1.76 Å, 1 Fe at 1.89 Å, 2 Li at 1.98 Å
O ×4; neighbours 1 Al at 1.76 Å, 1 Fe at 1.87 Å, 2 Li at 1.93–1.99 Å
O ×4; neighbours 1 Al at 1.77 Å, 1 Fe at 1.87 Å, 2 Li at 1.94–1.99 Å
Volume 85.0 Å³ per formula unit, formation energy −460 kcal/mol

---

Li2AlFeO4
Space group Pna2_1 (No. 33), 32 atoms in the conventional cell
Cell: a = 10.747 Å, b = 6.286 Å, c = 4.937 Å
Li ×4; neighbours 4 O at 1.94–1.98 Å
Li ×4; neighbours 4 O at 1.95–2.01 Å
Al ×4; neighbours 4 O at 1.77 Å
Fe ×4; neighbours 4 O at 1.87–1.88 Å
O ×4; neighbours 1 Al at 1.77 Å, 1 Fe at 1.87 Å, 2 Li at 1.94 Å
O ×4; neighbours 1 Al at 1.77 Å, 1 Fe at 1.88 Å, 2 Li at 1.97 Å
O ×4; neighbours 1 Al at 1.77 Å, 1 Fe at 1.88 Å, 2 Li at 1.97–1.99 Å
O ×4; neighbours 1 Al at 1.77 Å, 1 Fe at 1.88 Å, 2 Li at 1.97–2.01 Å
Volume 83.4 Å³ per formula unit, formation energy −460 kcal/mol

---

Li2AlFeO4
Space group Pmn2_1 (No. 31), 16 atoms in the conventional cell
Cell: a = 6.174 Å, b = 5.452 Å, c = 4.926 Å
Li ×4; neighbours 4 O at 1.95–1.98 Å
Al ×2; neighbours 4 O at 1.77 Å
Fe ×2; neighbours 4 O at 1.88 Å
O ×2; neighbours 1 Al at 1.77 Å, 1 Fe at 1.88 Å, 2 Li at 1.95 Å
O ×2; neighbours 1 Al at 1.77 Å, 1 Fe at 1.88 Å, 2 Li at 1.97 Å
O ×4; neighbours 1 Al at 1.77 Å, 1 Fe at 1.89 Å, 2 Li at 1.95–1.98 Å
Volume 82.9 Å³ per formula unit, formation energy −460 kcal/mol

---

Li3AlFeO5
Space group Pna2_1 (No. 33), 40 atoms in the conventional cell
Cell: a = 5.249 Å, b = 15.867 Å, c = 4.966 Å
Li ×4; neighbours 4 O at 1.94–2.00 Å
Li ×4; neighbours 4 O at 1.93–1.99 Å
Li ×4; neighbours 4 O at 1.95–1.99 Å
Al ×4; neighbours 4 O at 1.76–1.77 Å
Fe ×4; neighbours 4 O at 1.72–1.88 Å
O ×4; neighbours 2 Al at 1.76 Å, 2 Li at 1.98–2.00 Å
O ×4; neighbours 1 Fe at 1.72 Å, 3 Li at 1.95–1.99 Å
O ×4; neighbours 1 Fe at 1.72 Å, 3 Li at 1.94–1.99 Å
O ×4; neighbours 1 Al at 1.77 Å, 1 Fe at 1.88 Å, 2 Li at 1.95–1.97 Å
O ×4; neighbours 1 Al at 1.76 Å, 1 Fe at 1.87 Å, 2 Li at 1.93–1.99 Å
Volume 103.4 Å³ per formula unit, formation energy −529 kcal/mol

---

LiAlFeO3
Space group P-1 (No. 2), 12 atoms in the conventional cell
Cell: a = 5.233 Å, b = 5.362 Å, c = 5.420 Å, α = 64.82 °, β = 66.00 °, γ = 66.95 °
Li ×2; neighbours 5 O at 1.97–2.22 Å
Al ×2; neighbours 5 O at 1.78–1.95 Å
Fe ×2; neighbours 5 O at 1.95–2.18 Å
O ×2; neighbours 1 Al at 1.78 Å, 2 Fe at 1.95–2.12 Å, 2 Li at 1.97–2.11 Å
O ×2; neighbours 2 Al at 1.82–1.95 Å, 1 Li at 2.06 Å, 2 Fe at 2.10–2.18 Å
O ×2; neighbours 2 Al at 1.80–1.93 Å, 2 Li at 1.99–2.22 Å, 1 Fe at 2.02 Å
Volume 60.6 Å³ per formula unit, formation energy −343 kcal/mol

---

Li3AlFeO4
Space group I4_1/a (No. 88), 144 atoms in the conventional cell
Cell: a = 10.512 Å, c = 13.281 Å
Li ×16; neighbours 4 O at 1.93–2.05 Å
Li ×16; neighbours 4 O at 1.88–2.11 Å
Li ×16; neighbours 4 O at 1.88–2.17 Å
Al ×16; neighbours 4 O at 1.75–1.78 Å
Fe ×16; neighbours 4 O at 1.98–2.05 Å
O ×16; neighbours 1 Al at 1.76 Å, 3 Li at 1.88–2.05 Å, 1 Fe at 2.05 Å
O ×16; neighbours 1 Al at 1.78 Å, 3 Li at 1.88–1.97 Å, 1 Fe at 2.04 Å
O ×16; neighbours 1 Al at 1.76 Å, 3 Li at 1.90–2.17 Å, 1 Fe at 2.00 Å
O ×16; neighbours 1 Al at 1.75 Å, 3 Li at 1.96–2.11 Å, 1 Fe at 1.98 Å
Volume 91.7 Å³ per formula unit, formation energy −495 kcal/mol